# Relaxed crystal structure (calculated, machine-learned potential, ±0.05 eV per atom)

PdC2N2
Space group Cmce (No. 64), 40 atoms in the conventional cell
Cell: a = 7.167 Å, b = 7.257 Å, c = 13.268 Å
Pd ×8 at 0.5000 0.5962 0.3769; neighbours 2 C at 1.93 Å, 2 N at 2.01 Å
C ×16 at 0.6866 0.7883 0.3768; neighbours 1 N at 1.16 Å, 1 Pd at 1.93 Å
N ×16 at 0.3001 0.4015 0.3770; neighbours 1 C at 1.16 Å, 1 Pd at 2.01 Å
Volume 86.3 Å³ per formula unit, formation energy 1.92 eV per formula unit